Crystal structures (computed, from a machine-learned potential, ±5 kJ/mol per atom)

### Cu3LaRu4O12
Space group Im-3 (No. 204), 40 atoms in the conventional cell
Cell: a = 7.445 Å
La ×2 at 0.5000 0.5000 0.5000; neighbours 12 O at 2.62 Å
Cu ×6 at 0.5000 0.0000 0.5000; neighbours 4 O at 1.94 Å
Ru ×8 at 0.7500 0.2500 0.7500; neighbours 6 O at 1.99 Å
O ×24 at 0.6738 0.1937 0.5000; neighbours 1 Cu at 1.94 Å, 2 Ru at 1.99 Å, 1 La at 2.62 Å
Volume 206.3 Å³ per formula unit, formation energy -2563 kJ/mol

### FeSi2N3
Space group Cm (No. 8), 24 atoms in the conventional cell
Cell: a = 5.383 Å, b = 9.195 Å, c = 4.802 Å, β = 90.19 °
Fe ×2 at 0.3793 0.0000 0.5392; neighbours 4 N at 2.05–2.27 Å, 1 Fe at 2.47 Å
Fe ×2 at 0.5964 0.0000 0.9938; neighbours 4 N at 1.98–2.41 Å, 1 Fe at 2.47 Å
Si ×4 at 0.3471 0.3318 0.5015; neighbours 4 N at 1.69–1.77 Å
Si ×4 at 0.6592 0.6691 0.0039; neighbours 4 N at 1.70–1.77 Å
N ×4 at 0.3597 0.3022 0.1424; neighbours 3 Si at 1.75–1.77 Å, 1 Fe at 2.41 Å
N ×4 at 0.6457 0.6984 0.6415; neighbours 3 Si at 1.76 Å, 1 Fe at 2.27 Å
N ×2 at 0.2451 0.0000 0.1116; neighbours 2 Si at 1.70 Å, 2 Fe at 1.98–2.17 Å
N ×2 at 0.7560 0.0000 0.6008; neighbours 2 Si at 1.69 Å, 2 Fe at 2.05–2.08 Å
Volume 59.4 Å³ per formula unit, formation energy -402 kJ/mol

### CoO2
Space group R3m (No. 160), 36 atoms in the conventional cell
Cell: a = 5.600 Å, c = 13.661 Å
Co ×9 at 0.8288 0.6575 0.6677; neighbours 6 O at 1.79–1.94 Å
Co ×3 at 0.6667 0.3333 0.2128; neighbours 4 O at 1.80–1.90 Å
O ×3 at 0.6667 0.3333 0.5953; neighbours 3 Co at 1.86 Å
O ×9 at 0.5144 0.4856 0.7365; neighbours 2 Co at 1.79 Å
O ×9 at 0.8263 0.6526 0.9268; neighbours 3 Co at 1.80–1.90 Å
O ×3 at 0.6667 0.3333 0.0740; neighbours 4 Co at 1.90–1.94 Å
Volume 30.9 Å³ per formula unit, formation energy -238 kJ/mol